Crystal structure (calculated, machine-learned potential, ±3 kJ/mol per atom)

Sm2TeO6
Space group P4_2/mnm (No. 136), 18 atoms in the conventional cell
Cell: a = 5.005 Å, c = 10.215 Å
Sm ×4 at 0.5000 0.5000 0.3347
Te ×2 at 0.5000 0.5000 0.0000
O ×8 at 0.6804 0.6804 0.1412
O ×4 at 0.7284 0.7284 0.5000
Volume 127.9 Å³ per formula unit, formation energy -2336 kJ/mol